# Relaxed crystal structures (calculated, ±5 kJ/mol per atom)

### Ni3Ga
Space group Pm-3m (No. 221), 4 atoms in the conventional cell
Cell: a = 3.555 Å
Ga ×1; neighbours 12 Ni at 2.51 Å
Ni ×3; neighbours 4 Ga at 2.51 Å, 8 Ni at 2.51 Å
Volume 44.9 Å³ per formula unit, formation energy −127 kJ/mol
Same arrangement of atoms: Au3Sb, PdHg3, MnZn3, CrIr3

### Na2Y2Ga2SiS5O24
Space group P1 (No. 1), 108 atoms in the conventional cell
Cell: a = 8.332 Å, b = 8.444 Å, c = 23.030 Å, α = 90.09 °, β = 90.40 °, γ = 119.50 °
Na: neighbours 5 to 7 O at 2.17–2.97 Å
Y: neighbours 6 to 7 O at 2.03–2.65 Å
Ga: neighbours 5 to 6 O at 1.78–2.13 Å
Si: neighbours 4 O at 1.59–1.69 Å
S: neighbours 4 O at 1.42–1.50 Å
O: neighbours 0 to 1 Si at 1.59–1.69 Å, 0 to 2 Y at 2.03–2.65 Å, 0 to 1 Na at 2.17–2.97 Å, 0 to 1 S at 1.42–1.50 Å, 0 to 1 Ga at 1.78–2.13 Å
Volume 470.0 Å³ per formula unit, formation energy −7753 kJ/mol

### NaDy3
Space group P6_3/mmc (No. 194), 8 atoms in the conventional cell
Cell: a = 7.105 Å, c = 5.735 Å
Na ×2; neighbours 12 Dy at 3.55 Å
Dy ×6; neighbours 8 Dy at 3.48–3.62 Å, 4 Na at 3.55 Å
Volume 125.4 Å³ per formula unit, formation energy 117 kJ/mol
Same arrangement of atoms: Ho3Sc, CaSm3, Tc3Ni, Ac3Th

### MgMnGeO4
Space group Pnma (No. 62), 28 atoms in the conventional cell
Cell: a = 10.585 Å, b = 6.145 Å, c = 4.934 Å
Mg ×4; neighbours 6 O at 2.09–2.14 Å
Mn ×4; neighbours 6 O at 2.13–2.31 Å
Ge ×4; neighbours 4 O at 1.73–1.78 Å
O ×4; neighbours 1 Ge at 1.78 Å, 2 Mg at 2.09 Å, 1 Mn at 2.14 Å
O ×4; neighbours 1 Ge at 1.73 Å, 2 Mg at 2.09 Å, 1 Mn at 2.27 Å
O ×8; neighbours 1 Ge at 1.76 Å, 2 Mn at 2.13–2.31 Å, 1 Mg at 2.14 Å
Volume 80.2 Å³ per formula unit, formation energy −1628 kJ/mol

### SrIn2As2
Space group P6_3/mmc (No. 194), 10 atoms in the conventional cell
Cell: a = 4.208 Å, c = 18.027 Å
Sr ×2; neighbours 6 As at 3.12 Å, 6 In at 3.96 Å, 6 Sr at 4.21 Å
In ×4; neighbours 3 As at 2.69 Å, 1 In at 2.76 Å, 3 Sr at 3.96 Å
As ×4; neighbours 3 In at 2.69 Å, 3 Sr at 3.12 Å
Volume 138.2 Å³ per formula unit, formation energy −357 kJ/mol
Same arrangement of atoms: EuIn2As2, SrIn2P2, CaGa2P2, CaIn2P2

### Tl3AgI5
Space group P-62c (No. 190), 36 atoms in the conventional cell
Cell: a = 10.312 Å, c = 13.186 Å
Tl ×6; neighbours 9 I at 3.30–3.87 Å
Tl ×6; neighbours 9 I at 3.39–3.89 Å
Ag ×4; neighbours 6 I at 3.06 Å
I ×4; neighbours 1 I at 3.27 Å, 6 Tl at 3.53 Å
I ×6; neighbours 2 Ag at 3.07 Å, 5 Tl at 3.30–3.87 Å
I ×4; neighbours 2 I at 2.85–3.27 Å, 6 Tl at 3.75–3.78 Å
I ×6; neighbours 2 Ag at 3.06 Å, 5 Tl at 3.39–3.89 Å
Volume 303.6 Å³ per formula unit, formation energy −452 kJ/mol

### Tm2Mn2O7
Space group Fd-3m (No. 227), 88 atoms in the conventional cell
Cell: a = 9.820 Å
Tm ×16; neighbours 8 O at 2.13–2.41 Å
Mn ×16; neighbours 6 O at 1.91 Å
O ×48; neighbours 2 Mn at 1.91 Å, 2 Tm at 2.41 Å
O ×8; neighbours 4 Tm at 2.13 Å
Volume 118.4 Å³ per formula unit, formation energy −3085 kJ/mol
Same arrangement of atoms: Y2Mn2O7, Sm2Hf2O7, La2Zr2O7, Ce2Ti2O7

### EuCd11
Space group I4_1/amd (No. 141), 48 atoms in the conventional cell
Cell: a = 11.845 Å, c = 7.623 Å
Eu ×4; neighbours 22 Cd at 3.61–4.12 Å
Cd ×32; neighbours 10 Cd at 2.86–3.36 Å, 2 Eu at 3.61–3.81 Å
Cd ×8; neighbours 10 Cd at 2.92–3.11 Å, 2 Eu at 4.12 Å
Cd ×4; neighbours 12 Cd at 3.11–3.19 Å, 2 Eu at 3.81 Å
Volume 267.4 Å³ per formula unit, formation energy −182 kJ/mol
Same arrangement of atoms: EuZn11, NdZn11, PrZn11, LaZn11

* * *

# Relaxed crystal structures (±1.2 kcal/mol per atom)

Na14Ca5Hf3Si6S6O48
Space group P1 (No. 1), 246 atoms in the conventional cell
Cell: a = 9.136 Å, b = 15.986 Å, c = 21.965 Å, α = 88.69 °, β = 89.22 °, γ = 89.73 °
Na: neighbours 4 to 8 O at 2.20–3.05 Å
Ca: neighbours 6 to 8 O at 2.14–3.12 Å
Hf: neighbours 6 O at 1.92–2.37 Å
Si: neighbours 4 O at 1.58–1.70 Å
S: neighbours 4 O at 1.44–1.51 Å
O: neighbours 0 to 1 Si at 1.58–1.70 Å, 0 to 2 Ca at 2.14–3.12 Å, 0 to 4 Na at 2.20–3.05 Å, 0 to 1 S at 1.44–1.51 Å, 0 to 1 Hf at 1.92–2.37 Å
Volume 1069.0 Å³ per formula unit, formation energy -4953 kcal/mol

---

Na3Yb
Space group P6_3/mmc (No. 194), 8 atoms in the conventional cell
Cell: a = 7.662 Å, c = 6.193 Å
Na ×6 at 0.3267 0.1634 0.7500
Yb ×2 at 0.6667 0.3333 0.2500
Volume 157.4 Å³ per formula unit, formation energy 8 kcal/mol
Same arrangement of atoms: Cu3Ga, DyTm3, K3Pm, MnAu3